## Crystal structures (computed, ±0.05 eV/atom)

BaCu9Sn4
Space group I4/mcm (No. 140), 56 atoms in the conventional cell
Cell: a = 8.638 Å, c = 12.515 Å
Ba ×4 at 0.0000 0.0000 0.2500; neighbours 8 Sn at 3.53 Å, 16 Cu at 3.62 Å
Cu ×16 at 0.1088 0.6088 0.3254; neighbours 6 Cu at 2.56–2.76 Å, 4 Sn at 2.61–2.69 Å, 2 Ba at 3.63 Å
Cu ×16 at 0.7040 0.5562 0.0000; neighbours 6 Cu at 2.59–2.93 Å, 4 Sn at 2.73–2.77 Å, 2 Ba at 3.62 Å
Cu ×4 at 0.0000 0.5000 0.0000; neighbours 8 Cu at 2.56–2.60 Å, 4 Sn at 2.73 Å
Sn ×16 at 0.6840 0.1840 0.3760; neighbours 9 Cu at 2.61–2.77 Å, 1 Sn at 3.10 Å, 2 Ba at 3.53 Å
Volume 233.4 Å³ per formula unit, formation energy -0.235 eV/atom
Same arrangement of atoms: SrCu9Ge4, LaNi9Ge4, BaCu9Ge4, EuNi9Ge4

Mg6AlSn
Space group Amm2 (No. 38), 16 atoms in the conventional cell
Cell: a = 5.177 Å, b = 6.186 Å, c = 10.863 Å
Mg ×4 at 0.5000 0.2500 0.0861; neighbours 2 Al at 3.05–3.20 Å, 8 Mg at 3.09–3.21 Å, 2 Sn at 3.13 Å
Mg ×2 at 0.5000 0.0000 0.3337; neighbours 2 Al at 3.10 Å, 10 Mg at 3.10–3.17 Å
Mg ×4 at 0.0000 0.7462 0.4115; neighbours 8 Mg at 3.05–3.21 Å, 2 Al at 3.09 Å, 2 Sn at 3.11–3.14 Å
Mg ×2 at 0.0000 0.0000 0.1657; neighbours 2 Sn at 3.09 Å, 10 Mg at 3.10–3.17 Å
Al ×2 at 0.5000 0.5000 0.3439; neighbours 10 Mg at 3.05–3.20 Å
Sn ×2 at 0.0000 0.5000 0.1617; neighbours 10 Mg at 3.09–3.14 Å
Volume 173.9 Å³ per formula unit, formation energy -0.026 eV/atom

KNaTiH2Si3O10
Space group P2_1/c (No. 14), 72 atoms in the conventional cell
Cell: a = 6.344 Å, b = 11.114 Å, c = 12.725 Å, β = 104.61 °
K ×4 at 0.1746 0.3822 0.3845; neighbours 10 O at 2.79–3.44 Å
Na ×4 at 0.2708 0.4487 0.0837; neighbours 7 O at 2.45–3.00 Å
Ti ×4 at 0.3854 0.7282 0.2842; neighbours 6 O at 1.90–1.98 Å
Si ×4 at 0.3028 0.7536 0.0221; neighbours 4 O at 1.60–1.65 Å
Si ×4 at 0.3460 0.9805 0.1513; neighbours 4 O at 1.60–1.63 Å
Si ×4 at 0.9176 0.7012 0.3510; neighbours 4 O at 1.60–1.64 Å
H ×4 at 0.9690 0.5862 0.1585; neighbours 1 O at 0.98 Å
H ×4 at 0.1700 0.9712 0.3482; neighbours 1 O at 0.97 Å
O ×4 at 0.0763 0.7004 0.2706; neighbours 1 Si at 1.61 Å, 1 Ti at 1.95 Å, 1 K at 2.99 Å
O ×4 at 0.3568 0.6805 0.1340; neighbours 1 Si at 1.60 Å, 1 Ti at 1.95 Å, 1 Na at 2.68 Å
O ×4 at 0.0397 0.7619 0.4677; neighbours 2 Si at 1.64 Å, 1 Na at 2.82 Å, 1 K at 3.04 Å
O ×4 at 0.4375 0.7837 0.4365; neighbours 1 Si at 1.60 Å, 1 Ti at 1.98 Å, 1 Na at 2.66 Å, 1 K at 3.44 Å
O ×4 at 0.3524 0.8973 0.0471; neighbours 2 Si at 1.63–1.64 Å, 2 K at 2.91–3.22 Å
O ×4 at 0.9140 0.5177 0.1116; neighbours 2 H at 0.97 Å, 2 Na at 2.49 Å
O ×4 at 0.8717 0.5637 0.3853; neighbours 2 Si at 1.63 Å, 2 K at 2.79–3.08 Å
O ×4 at 0.3052 0.2705 0.2009; neighbours 1 Si at 1.60 Å, 1 Ti at 1.98 Å, 1 Na at 2.45 Å, 1 K at 2.94 Å
O ×4 at 0.4415 0.5633 0.3215; neighbours 1 Si at 1.60 Å, 1 Ti at 1.90 Å, 1 K at 2.87 Å
O ×4 at 0.3148 0.8963 0.2480; neighbours 1 Si at 1.60 Å, 1 Ti at 1.95 Å, 1 Na at 3.00 Å, 1 K at 3.14 Å
Volume 217.0 Å³ per formula unit, formation energy -2.718 eV/atom

Li4Co2MnO7
Space group P-1 (No. 2), 28 atoms in the conventional cell
Cell: a = 4.857 Å, b = 4.967 Å, c = 9.825 Å, α = 100.24 °, β = 99.18 °, γ = 99.91 °
Li ×1 at 0.5000 0.0000 0.5000; neighbours 6 O at 2.04–2.08 Å
Li ×2 at 0.0810 0.1465 0.6566; neighbours 6 O at 1.91–2.18 Å
Li ×2 at 0.6392 0.2776 0.8089; neighbours 6 O at 1.95–2.33 Å
Li ×2 at 0.2284 0.4290 0.9380; neighbours 6 O at 1.97–2.22 Å
Li ×1 at 0.5000 0.0000 0.0000; neighbours 6 O at 2.02–2.04 Å
Mn ×2 at 0.7881 0.5740 0.5764; neighbours 6 O at 1.87–1.95 Å
Co ×2 at 0.3588 0.7131 0.7173; neighbours 6 O at 1.86–2.00 Å
Co ×2 at 0.9303 0.8570 0.8607; neighbours 6 O at 1.87–1.99 Å
O ×2 at 0.5673 0.6252 0.4027; neighbours 2 Mn at 1.90–1.95 Å, 1 Co at 1.99 Å, 3 Li at 2.04–2.33 Å
O ×2 at 0.1345 0.7575 0.5360; neighbours 2 Mn at 1.91–1.94 Å, 1 Co at 2.00 Å, 3 Li at 2.08–2.18 Å
O ×2 at 0.7114 0.8986 0.6796; neighbours 1 Mn at 1.87 Å, 2 Co at 1.92–1.99 Å, 3 Li at 2.06–2.19 Å
O ×2 at 0.4275 0.3507 0.1210; neighbours 2 Co at 1.86–1.91 Å, 4 Li at 1.95–2.06 Å
O ×2 at 0.9996 0.4807 0.2581; neighbours 1 Mn at 1.87 Å, 2 Co at 1.91–1.98 Å, 3 Li at 2.02–2.22 Å
O ×2 at 0.2750 0.0360 0.8152; neighbours 2 Co at 1.86–1.91 Å, 4 Li at 1.91–2.17 Å
O ×2 at 0.8815 0.1929 0.9668; neighbours 2 Co at 1.87 Å, 4 Li at 1.95–2.14 Å
Volume 112.6 Å³ per formula unit, formation energy -1.891 eV/atom